## Crystal structures (computed, ±1.2 kcal/mol per atom)

MgCd2
Space group C2/m (No. 12), 12 atoms in the conventional cell
Cell: a = 11.738 Å, b = 3.101 Å, c = 7.227 Å, β = 107.42 °
Mg ×4 at 0.8621 0.5000 0.9687; neighbours 7 Cd at 2.99–3.07 Å, 5 Mg at 3.10–3.20 Å
Cd ×4 at 0.6943 0.0000 0.6463; neighbours 3 Mg at 2.99–3.05 Å, 9 Cd at 3.06–3.20 Å
Cd ×4 at 0.9699 0.0000 0.6951; neighbours 4 Mg at 3.05 Å, 8 Cd at 3.06–3.17 Å
Volume 62.8 Å³ per formula unit, formation energy -3 kcal/mol

Mg3Cd
Space group I4/mmm (No. 139), 8 atoms in the conventional cell
Cell: a = 4.441 Å, c = 8.811 Å
Mg ×2 at 0.0000 0.0000 0.5000; neighbours 8 Mg at 3.13 Å, 4 Cd at 3.14 Å
Mg ×4 at 0.0000 0.5000 0.7500; neighbours 4 Cd at 3.13 Å, 8 Mg at 3.13 Å
Cd ×2 at 0.0000 0.0000 0.0000; neighbours 12 Mg at 3.13 Å
Volume 86.9 Å³ per formula unit, formation energy -3 kcal/mol
Same arrangement of atoms: SrLa3, Tb3Ho, IrPd3, NiIn3

MgCd2
Space group C2/m (No. 12), 12 atoms in the conventional cell
Cell: a = 11.462 Å, b = 3.119 Å, c = 7.384 Å, β = 108.03 °
Mg ×4 at 0.6901 0.5000 0.1398; neighbours 8 Cd at 2.98–3.13 Å, 4 Mg at 3.12–3.22 Å
Cd ×4 at 0.8609 0.0000 0.4775; neighbours 3 Mg at 3.06–3.08 Å, 9 Cd at 3.06–3.15 Å
Cd ×4 at 0.9655 0.5000 0.1916; neighbours 5 Mg at 2.98–3.13 Å, 7 Cd at 3.06–3.16 Å
Volume 62.8 Å³ per formula unit, formation energy -3 kcal/mol

MgCd3
Space group Pmm2 (No. 25), 4 atoms in the conventional cell
Cell: a = 3.197 Å, b = 4.923 Å, c = 5.287 Å
Mg ×1 at 0.0000 0.5000 0.3359; neighbours 10 Cd at 3.02–3.12 Å, 2 Mg at 3.20 Å
Cd ×1 at 0.0000 0.0000 0.0047; neighbours 2 Mg at 3.02 Å, 10 Cd at 3.05–3.20 Å
Cd ×1 at 0.5000 0.0000 0.4970; neighbours 8 Cd at 3.02–3.20 Å, 4 Mg at 3.06 Å
Cd ×1 at 0.5000 0.5000 0.8290; neighbours 8 Cd at 3.02–3.20 Å, 4 Mg at 3.06–3.12 Å
Volume 83.2 Å³ per formula unit, formation energy -3 kcal/mol

Mg7Cd
Space group P-6m2 (No. 187), 8 atoms in the conventional cell
Cell: a = 6.310 Å, c = 5.128 Å
Mg ×3 at 0.9983 0.4992 0.5000; neighbours 10 Mg at 3.14–3.17 Å, 2 Cd at 3.15 Å
Mg ×3 at 0.1657 0.3315 0.0000; neighbours 10 Mg at 3.14–3.17 Å, 2 Cd at 3.14 Å
Mg ×1 at 0.6667 0.3333 0.0000; neighbours 12 Mg at 3.14 Å
Cd ×1 at 0.0000 0.0000 0.5000; neighbours 12 Mg at 3.14–3.15 Å
Volume 176.8 Å³ per formula unit, formation energy -4 kcal/mol
Same arrangement of atoms: LiMg7, Mg7Sb, CaMg7

Mg5Cd
Space group P-6m2 (No. 187), 6 atoms in the conventional cell
Cell: a = 3.180 Å, c = 15.231 Å
Mg ×2 at 0.3333 0.6667 0.3406; neighbours 3 Cd at 3.04 Å, 9 Mg at 3.17 Å
Mg ×2 at 0.6667 0.3333 0.1705; neighbours 12 Mg at 3.17 Å
Mg ×1 at 0.3333 0.6667 0.0000; neighbours 12 Mg at 3.18 Å
Cd ×1 at 0.6667 0.3333 0.5000; neighbours 6 Mg at 3.04 Å, 6 Cd at 3.18 Å
Volume 133.4 Å³ per formula unit, formation energy -2 kcal/mol

Mg2Cd
Space group C2/m (No. 12), 12 atoms in the conventional cell
Cell: a = 11.743 Å, b = 3.159 Å, c = 7.275 Å, β = 106.09 °
Mg ×4 at 0.1963 0.5000 0.1445; neighbours 3 Cd at 3.04–3.06 Å, 9 Mg at 3.16–3.19 Å
Mg ×4 at 0.4737 0.5000 0.2044; neighbours 4 Cd at 3.04–3.08 Å, 8 Mg at 3.16–3.20 Å
Cd ×4 at 0.3614 0.0000 0.4729; neighbours 7 Mg at 3.04–3.08 Å, 5 Cd at 3.16 Å
Volume 64.8 Å³ per formula unit, formation energy -3 kcal/mol

Mg2Cd
Space group Amm2 (No. 38), 12 atoms in the conventional cell
Cell: a = 4.975 Å, b = 3.200 Å, c = 16.197 Å
Mg ×2 at 0.5000 0.0000 0.9993; neighbours 2 Cd at 3.05 Å, 10 Mg at 3.09–3.20 Å
Mg ×2 at 0.5000 0.0000 0.6680; neighbours 4 Cd at 3.08 Å, 8 Mg at 3.10–3.20 Å
Mg ×2 at 0.5000 0.5000 0.8343; neighbours 6 Cd at 3.09 Å, 6 Mg at 3.11–3.20 Å
Mg ×2 at 0.0000 0.0000 0.5542; neighbours 8 Mg at 3.09–3.20 Å, 4 Cd at 3.10–3.13 Å
Cd ×2 at 0.0000 0.0000 0.8904; neighbours 8 Mg at 3.05–3.10 Å, 4 Cd at 3.18–3.20 Å
Cd ×2 at 0.0000 0.5000 0.7206; neighbours 8 Mg at 3.08–3.13 Å, 4 Cd at 3.18–3.20 Å
Volume 64.5 Å³ per formula unit, formation energy -3 kcal/mol


### MgCd
Space group R-3m (No. 166), 6 atoms in the conventional cell
Cell: a = 3.217 Å, c = 14.428 Å
Mg ×3 at 0.3333 0.6667 0.1667; neighbours 6 Cd at 3.04 Å, 6 Mg at 3.22 Å
Cd ×3 at 0.6667 0.3333 0.3333; neighbours 6 Mg at 3.04 Å, 6 Cd at 3.22 Å
Volume 43.1 Å³ per formula unit, formation energy -2 kcal/mol

---

### Mg2Cd
Space group C2/c (No. 15), 12 atoms in the conventional cell
Cell: a = 9.246 Å, b = 5.324 Å, c = 6.121 Å, β = 121.89 °
Mg ×8 at 0.8313 0.4121 0.2484; neighbours 7 Mg at 3.06–3.20 Å, 5 Cd at 3.07–3.13 Å
Cd ×4 at 0.0000 0.0878 0.7500; neighbours 10 Mg at 3.07–3.13 Å, 2 Cd at 3.20 Å
Volume 64.0 Å³ per formula unit, formation energy -4 kcal/mol

---

### MgCd2
Space group Amm2 (No. 38), 12 atoms in the conventional cell
Cell: a = 4.850 Å, b = 3.213 Å, c = 16.165 Å
Mg ×2 at 0.5000 0.0000 0.8902; neighbours 8 Cd at 3.00–3.14 Å, 4 Mg at 3.20–3.21 Å
Mg ×2 at 0.5000 0.5000 0.7191; neighbours 8 Cd at 3.02–3.07 Å, 4 Mg at 3.20–3.21 Å
Cd ×2 at 0.0000 0.0000 0.9992; neighbours 2 Mg at 3.00 Å, 10 Cd at 3.06–3.21 Å
Cd ×2 at 0.0000 0.0000 0.6683; neighbours 8 Cd at 3.02–3.21 Å, 4 Mg at 3.02 Å
Cd ×2 at 0.0000 0.5000 0.8329; neighbours 6 Mg at 3.04 Å, 6 Cd at 3.11–3.21 Å
Cd ×2 at 0.5000 0.0000 0.5570; neighbours 8 Cd at 3.02–3.21 Å, 4 Mg at 3.07–3.14 Å
Volume 63.0 Å³ per formula unit, formation energy -3 kcal/mol